Lowest-energy products of mixtures of solids, 0 K (computed, from a machine-learned potential)

WSe2 + Sb2Se3: no products of lower energy found
8 Np2O5 + 20 Pu → 11 Np + 5 NpO2 + 10 Pu2O3   -48.25 ± 0.8 eV
CdTe + GeTe: no products of lower energy found
UTe3 + PdTe2: no products of lower energy found
6 Tc2O7 + 14 Mo → 5 Tc + 14 MoO2 + 7 TcO2   -51.97 ± 0.8 eV
BiCl3 + CuCl2: no products of lower energy found

WSe2 + Pm2Se3: no products of lower energy found

Hg2Br2 + TbBr3: no products of lower energy found

EuS + TcS2: no products of lower energy found

TmI3 + YI3: no products of lower energy found

CrI3 + CeI3: no products of lower energy found

EuS + SnS: no products of lower energy found

3 Sm2Te3 + 2 U -> 6 SmTe + U2Te3
Formation energies (kcal/mol): Sm2Te3 -193.9; U 0.0; SmTe -87.3; U2Te3 -130.0.
ΔE = 6×(-87.3) + 1×(-130.0) − 3×(-193.9) − 2×(0.0) ≈ -72 ± 15 kcal/mol

2 HfI4 + 11 Pt -> 2 HfPt4 + Pt3I8
Formation energies (kcal/mol): HfI4 -118.6; Pt 0.0; HfPt4 -102.3; Pt3I8 -33.4.
ΔE = 2×(-102.3) + 1×(-33.4) − 2×(-118.6) − 11×(0.0) ≈ -1 ± 10 kcal/mol

GeI4 + HoI3: no products of lower energy found

BaBr2 + IrBr3: no products of lower energy found

Bond lengths by coordination number

W–Se: neighbours 6; average length, median 2.53 Å; average length, middle 80% 2.51–2.55 Å; crystals 399; example MoWSe3S.

Polymorphs of Cu2WSe4 (±5 kJ/mol)

A) I-42m, 162.9 Å³ per formula unit, relative energy 0.0 kJ/mol; a = 5.542 Å, c = 10.609 Å
   Cu (0.000, 0.500, 0.500): 4 Se at 2.42 Å
   W (0.000, 0.000, 0.000): 4 Se at 2.36 Å
   Se (0.241, 0.759, 0.133): 1 W at 2.36 Å, 2 Cu at 2.42 Å
B) P-42m, 160.1 Å³ per formula unit, relative energy 111.7 kJ/mol; a = 5.511 Å, c = 5.273 Å
   Cu (0.500, 0.000, 0.500): 4 Se at 2.41 Å
   W (0.000, 0.000, 0.000): 4 Se at 2.34 Å
   Se (0.257, 0.743, 0.231): 1 W at 2.34 Å, 2 Cu at 2.41 Å

Lowest-energy products of mixtures of solids, 0 K

3 WSe2 + 4 Pm ⟶ 3 W + 2 Pm2Se3   -16.63 ± 0.5 eV
Tm2Se3 + ReSe2: no products of lower energy found
2 Bi2O3 + 3 Ce ⟶ 4 Bi + 3 CeO2   -22.46 ± 0.3 eV

Polymorphs of W3Se2S4 (±1.4 kcal/mol)

1) P-6m2, 246.1 Å³ per formula unit, energy above the lowest 0.0 kcal/mol; a = 3.192 Å, c = 27.899 Å
   W: 0 to 6 S at 2.41 Å, 0 to 6 Se at 2.51 Å
   Se: 3 W at 2.51 Å
   S: 3 W at 2.41 Å
2) P3m1, 241.7 Å³ per formula unit, energy above the lowest 0.2 kcal/mol; a = 3.191 Å, c = 27.420 Å
   W: 0 to 6 S at 2.41 Å, 0 to 6 Se at 2.51 Å
   Se: 3 W at 2.51 Å
   S: 3 W at 2.41 Å

Polymorphs of W3Se4S2

a) P-6m2, 253.2 Å³ per formula unit, relative energy 0.3 kcal/mol
   W: 0 to 6 Se at 2.52 Å, 0 to 6 S at 2.42 Å
   Se: 3 W at 2.52 Å
   S: 3 W at 2.42 Å

b) P3m1, 256.4 Å³ per formula unit, relative energy 0.0 kcal/mol
   W: 0 to 6 S at 2.42 Å, 0 to 6 Se at 2.52 Å
   Se: 3 W at 2.52 Å
   S: 3 W at 2.42 Å

Polymorphs of WSeS (±7 meV/atom)

1) P-3m1, 75.4 Å³ per formula unit, relative energy 23 meV/atom
   W: 0 to 6 Se at 2.51 Å, 0 to 6 S at 2.42 Å
   Se: 3 W at 2.51 Å
   S: 3 W at 2.42 Å
2) P3m1, 92.2 Å³ per formula unit, relative energy 40 meV/atom
   W: 0 to 6 S at 2.42 Å, 0 to 6 Se at 2.51 Å
   Se: 3 W at 2.51 Å
   S: 3 W at 2.42 Å
3) P-3m1, 77.1 Å³ per formula unit, relative energy 21 meV/atom
   W: 0 to 6 S at 2.42 Å, 0 to 6 Se at 2.51 Å
   Se: 3 W at 2.51 Å
   S: 3 W at 2.42 Å
4) P3m1, 76.2 Å³ per formula unit, relative energy 22 meV/atom
   W: 0 to 6 S at 2.42 Å, 0 to 6 Se at 2.51 Å
   Se: 3 W at 2.51 Å
   S: 3 W at 2.42 Å
5) P-3m1, 56.6 Å³ per formula unit, relative energy 0 meV/atom
   W: 3 S at 2.41 Å, 3 Se at 2.52 Å
   Se: 3 W at 2.52 Å
   S: 3 W at 2.41 Å